Relaxed crystal structures (calculated, machine-learned potential, ±0.03 eV/atom)

### Si2Ge3P6O25
Space group P-31c (No. 163), 72 atoms in the conventional cell
Cell: a = 7.932 Å, c = 16.408 Å
Si ×4 at 0.0000 0.0000 0.8471; neighbours 4 O at 1.59–1.61 Å
Ge ×4 at 0.3333 0.6667 0.4759; neighbours 6 O at 1.84–1.87 Å
Ge ×2 at 0.6667 0.3333 0.2500; neighbours 6 O at 1.84 Å
P ×12 at 0.9527 0.6145 0.3922; neighbours 4 O at 1.51–1.56 Å
O ×12 at 0.8399 0.7921 0.6169; neighbours 1 P at 1.56 Å, 1 Si at 1.61 Å
O ×12 at 0.4586 0.5740 0.0892; neighbours 1 P at 1.51 Å, 1 Ge at 1.84 Å
O ×12 at 0.4715 0.3339 0.3109; neighbours 1 P at 1.51 Å, 1 Ge at 1.84 Å
O ×12 at 0.1991 0.4447 0.5408; neighbours 1 P at 1.52 Å, 1 Ge at 1.87 Å
O ×2 at 0.0000 0.0000 0.2500; neighbours 2 Si at 1.59 Å
Volume 447.0 Å³ per formula unit, formation energy -2.477 eV/atom

### SrGeP2O8
Space group C2/m (No. 12), 24 atoms in the conventional cell
Cell: a = 7.799 Å, b = 5.064 Å, c = 7.300 Å, β = 94.28 °
Sr ×2 at 0.5000 0.5000 0.0000; neighbours 10 O at 2.57–3.00 Å
Ge ×2 at 0.0000 0.0000 0.5000; neighbours 6 O at 1.82–1.88 Å
P ×4 at 0.6317 0.0000 0.2931; neighbours 4 O at 1.50–1.55 Å
O ×4 at 0.7680 0.0000 0.4528; neighbours 1 P at 1.52 Å, 1 Ge at 1.82 Å
O ×4 at 0.6912 0.0000 0.1022; neighbours 1 P at 1.50 Å, 3 Sr at 2.57–3.00 Å
O ×8 at 0.5177 0.2484 0.3132; neighbours 1 P at 1.55 Å, 1 Ge at 1.88 Å, 1 Sr at 2.61 Å
Volume 143.8 Å³ per formula unit, formation energy -2.697 eV/atom

### TaGeP3O12
Space group R3c (No. 161), 102 atoms in the conventional cell
Cell: a = 8.424 Å, c = 21.624 Å
Ta ×6 at 0.6667 0.3333 0.9717; neighbours 6 O at 1.93–1.96 Å
Ge ×6 at 0.6667 0.3333 0.6886; neighbours 6 O at 1.84–1.86 Å
P ×18 at 0.6259 0.6897 0.9174; neighbours 4 O at 1.50–1.55 Å
O ×18 at 0.5380 0.7192 0.9741; neighbours 1 P at 1.52 Å, 1 Ge at 1.86 Å
O ×18 at 0.8054 0.9773 0.6936; neighbours 1 P at 1.52 Å, 1 Ta at 1.96 Å
O ×18 at 0.7191 0.1936 0.7412; neighbours 1 P at 1.50 Å, 1 Ge at 1.84 Å
O ×18 at 0.6510 0.5214 0.9258; neighbours 1 P at 1.55 Å, 1 Ta at 1.93 Å
Volume 221.5 Å³ per formula unit, formation energy -2.544 eV/atom